Crystal structures (calculated, from a machine-learned potential, ±0.7 kcal/mol per atom)

### CaAl2Si2O10
Space group P2_12_12_1 (No. 19), 120 atoms in the conventional cell
Cell: a = 8.920 Å, b = 13.897 Å, c = 14.087 Å
Ca ×4 at 0.6436 0.8225 0.1219
Ca ×4 at 0.3954 0.6271 0.5735
Al ×4 at 0.7404 0.7514 0.9290
Al ×4 at 0.7489 0.2400 0.1394
Al ×4 at 0.3987 0.4632 0.1492
Al ×4 at 0.3903 0.9702 0.6445
Si ×4 at 0.4994 0.8136 0.5000
Si ×4 at 0.0093 0.3810 0.4998
Si ×4 at 0.3579 0.8967 0.2124
Si ×4 at 0.3594 0.4067 0.7191
O ×4 at 0.3970 0.7332 0.4449
O ×4 at 0.4194 0.2431 0.9222
O ×4 at 0.8792 0.2997 0.5150
O ×4 at 0.8274 0.8291 0.0104
O ×4 at 0.6263 0.8651 0.4324
O ×4 at 0.6101 0.3861 0.9473
O ×4 at 0.5343 0.9137 0.2441
O ×4 at 0.5250 0.4315 0.7529
O ×4 at 0.7910 0.9932 0.3312
O ×4 at 0.7900 0.5055 0.8257
O ×4 at 0.7493 0.8717 0.6952
O ×4 at 0.7322 0.3451 0.2039
O ×4 at 0.4940 0.5538 0.0941
O ×4 at 0.4863 0.0689 0.6006
O ×4 at 0.3802 0.8200 0.1236
O ×4 at 0.3676 0.3216 0.6422
O ×4 at 0.0615 0.0100 0.4761
O ×4 at 0.8240 0.5359 0.0611
O ×4 at 0.7002 0.7068 0.2574
O ×4 at 0.5837 0.6711 0.2834
Volume 218.3 Å³ per formula unit, formation energy -983 kcal/mol

---

### CaAl2Si2O8
Space group P-3c1 (No. 165), 26 atoms in the conventional cell
Cell: a = 5.096 Å, c = 14.679 Å
Ca ×2 at 0.0000 0.0000 0.5000
Al ×4 at 0.3333 0.6667 0.3590
Si ×4 at 0.6667 0.3333 0.3641
O ×12 at 0.9866 0.6090 0.4034
O ×4 at 0.3333 0.6667 0.2435
Volume 165.0 Å³ per formula unit, formation energy -1021 kcal/mol
Same arrangement of atoms: SrAl2Si2O8

---

### CaAl4Si8O24
Space group P1 (No. 1), 37 atoms in the conventional cell
Cell: a = 5.169 Å, b = 8.994 Å, c = 10.069 Å, α = 107.59 °, β = 102.24 °, γ = 91.09 °
Ca ×1 at 0.0074 0.7177 0.6799
Al ×1 at 0.0669 0.8367 0.2086
Al ×1 at 0.4983 0.3252 0.2249
Al ×1 at 0.0638 0.5171 0.2253
Al ×1 at 0.5490 0.9907 0.2261
Si ×1 at 0.3675 0.8535 0.4648
Si ×1 at 0.7773 0.2821 0.5089
Si ×1 at 0.3053 0.4608 0.5149
Si ×1 at 0.8868 0.9644 0.5051
Si ×1 at 0.7711 0.5642 0.9385
Si ×1 at 0.2697 0.0633 0.9383
Si ×1 at 0.2501 0.3910 0.9361
Si ×1 at 0.7544 0.8948 0.9397
O ×1 at 0.9754 0.9667 0.8757
O ×1 at 0.4732 0.4847 0.8955
O ×1 at 0.2733 0.4095 0.3418
O ×1 at 0.8345 0.9115 0.3337
O ×1 at 0.2214 0.7068 0.3313
O ×1 at 0.6738 0.2062 0.3373
O ×1 at 0.3611 0.6429 0.5919
O ×1 at 0.8757 0.1475 0.5779
O ×1 at 0.1671 0.9090 0.5745
O ×1 at 0.5402 0.3649 0.5758
O ×1 at 0.7630 0.4915 0.2918
O ×1 at 0.3602 0.9826 0.3791
O ×1 at 0.4656 0.9378 0.8700
O ×1 at 0.9652 0.4407 0.8675
O ×1 at 0.2663 0.2048 0.8706
O ×1 at 0.7742 0.7067 0.8678
O ×1 at 0.7857 0.3599 0.1513
O ×1 at 0.3070 0.8420 0.1123
O ×1 at 0.0220 0.4177 0.5529
O ×1 at 0.6770 0.8584 0.5495
O ×1 at 0.8111 0.9477 0.1097
O ×1 at 0.2786 0.4277 0.1062
O ×1 at 0.3661 0.1306 0.1090
O ×1 at 0.8916 0.6359 0.1077
Volume 434.4 Å³ per formula unit, formation energy -2647 kcal/mol